## Crystal structures (calculated, ±0.7 kcal/mol per atom)

### NaCa4Ti4NbSi5O25
Space group P1 (No. 1), 80 atoms in the conventional cell
Cell: a = 5.430 Å, b = 5.448 Å, c = 32.431 Å, α = 91.56 °, β = 91.48 °, γ = 105.77 °
Na: neighbours 7 to 8 O at 2.28–3.05 Å
Ca: neighbours 7 O at 2.25–2.78 Å
Ti: neighbours 6 O at 1.75–2.05 Å
Nb: neighbours 6 O at 1.78–2.08 Å
Si: neighbours 4 O at 1.61–1.64 Å
O: neighbours 0 to 1 Si at 1.61–1.64 Å, 0 to 2 Ti at 1.75–2.05 Å, 0 to 2 Ca at 2.25–2.78 Å, 0 to 1 Nb at 1.78–2.08 Å, 0 to 1 Na at 2.28–3.05 Å
Volume 461.2 Å³ per formula unit, formation energy −3034 kcal/mol

### NaCaSnNbO6
Space group F-43m (No. 216), 40 atoms in the conventional cell
Cell: a = 7.927 Å
Na ×4; neighbours 12 O at 2.80 Å
Ca ×4; neighbours 12 O at 2.80 Å
Nb ×4; neighbours 6 O at 1.95 Å
Sn ×4; neighbours 6 O at 2.01 Å
O ×24; neighbours 1 Nb at 1.95 Å, 1 Sn at 2.01 Å, 2 Na at 2.80 Å, 2 Ca at 2.80 Å
Volume 124.5 Å³ per formula unit, formation energy −596 kcal/mol

### Na3Ca7Ti7Nb3O30
Space group P1 (No. 1), 50 atoms in the conventional cell
Cell: a = 3.866 Å, b = 7.733 Å, c = 19.232 Å, α = 89.67 °, β = 89.99 °, γ = 89.97 °
Na ×1; neighbours 10 O at 2.49–2.98 Å
Na ×1; neighbours 9 O at 2.45–3.05 Å
Na ×1; neighbours 8 O at 2.42–2.74 Å
Ca ×1; neighbours 12 O at 2.46–3.13 Å
Ca ×1; neighbours 12 O at 2.45–3.07 Å
Ca ×1; neighbours 10 O at 2.41–2.96 Å
Ca ×1; neighbours 10 O at 2.42–3.03 Å
Ca ×1; neighbours 11 O at 2.39–3.14 Å
Ca ×1; neighbours 12 O at 2.47–3.15 Å
Ca ×1; neighbours 10 O at 2.37–3.03 Å
Ti ×1; neighbours 6 O at 1.86–2.03 Å
Ti ×1; neighbours 6 O at 1.82–2.09 Å
Ti ×1; neighbours 6 O at 1.81–2.07 Å
Ti ×1; neighbours 6 O at 1.84–2.14 Å
Ti ×1; neighbours 6 O at 1.84–2.09 Å
Ti ×1; neighbours 6 O at 1.85–2.12 Å
Ti ×1; neighbours 6 O at 1.83–2.10 Å
Nb ×1; neighbours 6 O at 1.85–2.12 Å
Nb ×1; neighbours 6 O at 1.84–2.15 Å
Nb ×1; neighbours 6 O at 1.86–2.07 Å
O ×1; neighbours 2 Ti at 1.93–1.95 Å, 3 Ca at 2.47–2.81 Å, 1 Na at 2.93 Å
O ×1; neighbours 2 Ti at 1.94 Å, 3 Ca at 2.46–2.81 Å, 1 Na at 2.61 Å
O ×1; neighbours 2 Ti at 1.94 Å, 4 Ca at 2.44–3.04 Å
O ×1; neighbours 2 Ti at 1.94 Å, 4 Ca at 2.46–3.01 Å
O ×1; neighbours 2 Ti at 1.94 Å, 4 Ca at 2.43–2.96 Å
O ×1; neighbours 2 Ti at 1.95 Å, 4 Ca at 2.53–3.03 Å
O ×1; neighbours 2 Nb at 1.96 Å, 2 Na at 2.52–2.98 Å, 1 Ca at 2.55 Å
O ×1; neighbours 2 Nb at 1.95 Å, 1 Na at 2.50 Å, 2 Ca at 2.55–3.03 Å
O ×1; neighbours 2 Nb at 1.93–1.96 Å, 2 Na at 2.56–3.05 Å, 1 Ca at 2.82 Å
O ×1; neighbours 2 Ti at 1.86–2.07 Å, 2 Ca at 2.55 Å, 2 Na at 2.81–2.83 Å
O ×1; neighbours 1 Ti at 1.89 Å, 1 Nb at 2.09 Å, 2 Ca at 2.45 Å
O ×1; neighbours 2 Ti at 1.84–2.09 Å, 4 Ca at 2.57–2.81 Å
O ×1; neighbours 2 Ti at 1.82–2.03 Å, 4 Ca at 2.48–3.13 Å
O ×1; neighbours 2 Ti at 1.81–2.03 Å, 4 Ca at 2.56–2.72 Å
O ×1; neighbours 1 Ti at 1.87 Å, 1 Nb at 2.05 Å, 2 Ca at 2.62 Å, 2 Na at 2.78 Å
O ×1; neighbours 2 Ti at 1.84–2.10 Å, 2 Ca at 2.39 Å
O ×1; neighbours 2 Ti at 1.85–2.07 Å, 4 Ca at 2.52–2.86 Å
O ×1; neighbours 2 Ti at 1.85–2.09 Å, 4 Ca at 2.42–3.15 Å
O ×1; neighbours 2 Ti at 1.84–2.06 Å, 4 Ca at 2.65–2.73 Å
O ×1; neighbours 1 Ti at 1.85 Å, 1 Nb at 2.15 Å, 2 Ca at 2.45–2.47 Å, 2 Na at 2.84–2.86 Å
O ×1; neighbours 2 Ti at 1.87–2.04 Å, 3 Ca at 2.37–3.14 Å
O ×1; neighbours 2 Ti at 1.86–2.14 Å, 4 Ca at 2.51–2.83 Å
O ×1; neighbours 2 Ti at 1.83–2.05 Å, 2 Ca at 2.41 Å
O ×1; neighbours 2 Nb at 1.85–2.07 Å, 2 Na at 2.49 Å
O ×1; neighbours 1 Nb at 1.87 Å, 1 Ti at 2.12 Å, 4 Na at 2.48–2.74 Å
O ×1; neighbours 1 Nb at 1.84 Å, 1 Ti at 2.11 Å, 2 Na at 2.42–2.45 Å
O ×1; neighbours 1 Nb at 1.91 Å, 1 Ti at 2.10 Å, 4 Ca at 2.52–2.99 Å
O ×1; neighbours 2 Nb at 1.86–2.12 Å, 2 Na at 2.58–2.59 Å, 2 Ca at 3.06 Å
O ×1; neighbours 2 Nb at 1.91–2.03 Å, 2 Na at 2.45–2.47 Å
O ×1; neighbours 2 Ti at 1.86–2.01 Å, 2 Na at 2.48–2.58 Å, 2 Ca at 2.75–2.81 Å
Volume 574.9 Å³ per formula unit, formation energy −3693 kcal/mol

### NaCaZrNbO6
Space group F-43m (No. 216), 40 atoms in the conventional cell
Cell: a = 8.036 Å
Na ×4; neighbours 12 O at 2.84 Å
Ca ×4; neighbours 12 O at 2.84 Å
Zr ×4; neighbours 6 O at 2.06 Å
Nb ×4; neighbours 6 O at 1.96 Å
O ×24; neighbours 1 Nb at 1.96 Å, 1 Zr at 2.06 Å, 2 Ca at 2.84 Å, 2 Na at 2.84 Å
Volume 129.7 Å³ per formula unit, formation energy −715 kcal/mol

### Na5Ca6Nd5Zr16O48
Space group Pm (No. 6), 80 atoms in the conventional cell
Cell: a = 5.589 Å, b = 32.129 Å, c = 5.756 Å, β = 90.12 °
Na ×2; neighbours 8 O at 2.34–3.04 Å
Na ×1; neighbours 8 O at 2.33–2.99 Å
Na ×2; neighbours 6 O at 2.34–2.73 Å
Ca ×2; neighbours 8 O at 2.33–2.96 Å
Ca ×2; neighbours 8 O at 2.27–3.13 Å
Ca ×2; neighbours 8 O at 2.33–2.97 Å
Nd ×1; neighbours 9 O at 2.35–3.32 Å
Nd ×1; neighbours 8 O at 2.34–2.77 Å
Nd ×2; neighbours 8 O at 2.35–2.77 Å
Nd ×1; neighbours 8 O at 2.34–2.62 Å
Zr ×2; neighbours 6 O at 2.07–2.13 Å
Zr ×2; neighbours 6 O at 2.00–2.19 Å
Zr ×2; neighbours 6 O at 2.08–2.11 Å
Zr ×2; neighbours 6 O at 2.08–2.12 Å
Zr ×2; neighbours 6 O at 2.05–2.13 Å
Zr ×2; neighbours 6 O at 1.99–2.20 Å
Zr ×2; neighbours 6 O at 2.07–2.12 Å
Zr ×2; neighbours 6 O at 2.07–2.11 Å
O ×2; neighbours 2 Zr at 1.99–2.12 Å, 1 Na at 2.34 Å, 1 Ca at 2.39 Å
O ×2; neighbours 2 Zr at 2.09 Å, 2 Ca at 2.33–2.45 Å
O ×2; neighbours 2 Zr at 2.09–2.13 Å, 1 Na at 2.41 Å, 1 Nd at 2.56 Å, 1 Ca at 2.70 Å
O ×2; neighbours 2 Zr at 2.08–2.12 Å, 1 Na at 2.38 Å, 1 Nd at 2.54 Å, 1 Ca at 2.97 Å
O ×2; neighbours 2 Zr at 2.13–2.16 Å, 2 Nd at 2.40–2.53 Å, 1 Ca at 3.13 Å
O ×2; neighbours 2 Zr at 2.08 Å, 1 Nd at 2.36 Å, 1 Ca at 2.69 Å, 1 Na at 2.90 Å
O ×2; neighbours 2 Zr at 2.07–2.10 Å, 1 Nd at 2.36 Å, 2 Na at 2.68–2.83 Å
O ×2; neighbours 2 Zr at 2.09 Å, 1 Nd at 2.36 Å, 1 Ca at 2.68 Å, 1 Na at 2.94 Å
O ×2; neighbours 2 Zr at 2.10–2.17 Å, 2 Nd at 2.40–2.54 Å
O ×2; neighbours 2 Zr at 2.07–2.12 Å, 1 Na at 2.38 Å, 1 Nd at 2.55 Å, 1 Ca at 2.96 Å
O ×2; neighbours 2 Zr at 2.00–2.13 Å, 1 Ca at 2.31 Å, 1 Na at 2.69 Å
O ×2; neighbours 2 Zr at 2.09 Å, 2 Ca at 2.33–2.45 Å
O ×2; neighbours 2 Zr at 2.08 Å, 1 Na at 2.34 Å, 1 Nd at 2.41 Å
O ×1; neighbours 2 Zr at 2.19 Å, 3 Nd at 2.35–3.32 Å
O ×1; neighbours 2 Zr at 2.11 Å, 1 Nd at 2.34 Å, 1 Na at 2.60 Å
O ×2; neighbours 2 Zr at 2.06–2.11 Å, 1 Na at 2.35 Å, 1 Ca at 2.57 Å, 1 Nd at 2.77 Å
O ×2; neighbours 2 Zr at 2.05–2.11 Å, 1 Na at 2.47 Å, 1 Nd at 2.62 Å, 1 Ca at 3.03 Å
O ×2; neighbours 2 Zr at 2.09–2.11 Å, 2 Ca at 2.40–2.71 Å, 1 Nd at 2.77 Å
O ×2; neighbours 2 Zr at 2.08–2.11 Å, 2 Ca at 2.34–2.57 Å, 1 Na at 2.99 Å
O ×2; neighbours 2 Zr at 2.06–2.11 Å, 1 Ca at 2.43 Å, 1 Nd at 2.62 Å
O ×2; neighbours 2 Zr at 2.05–2.07 Å, 1 Ca at 2.27 Å, 2 Na at 2.73–2.87 Å
O ×2; neighbours 2 Zr at 2.08–2.11 Å, 2 Ca at 2.40–2.72 Å, 1 Nd at 2.77 Å
O ×2; neighbours 2 Zr at 2.07–2.11 Å, 2 Ca at 2.34–2.56 Å, 1 Na at 3.04 Å
O ×2; neighbours 2 Zr at 2.09–2.11 Å, 1 Nd at 2.35 Å, 1 Na at 2.63 Å
O ×1; neighbours 2 Zr at 2.20 Å, 2 Nd at 2.34–2.45 Å
O ×1; neighbours 2 Zr at 2.09 Å, 1 Na at 2.33 Å, 1 Nd at 2.42 Å
Volume 1033.6 Å³ per formula unit, formation energy −6594 kcal/mol

### NaCaO3
Space group P1 (No. 1), 5 atoms in the conventional cell
Cell: a = 4.631 Å, b = 4.797 Å, c = 4.798 Å, α = 89.98 °, β = 89.62 °, γ = 88.72 °
Na ×1; neighbours 4 O at 2.40 Å
Ca ×1; neighbours 6 O at 2.32–2.40 Å
O ×1; neighbours 2 Na at 2.40 Å, 2 Ca at 2.40 Å
O ×1; neighbours 2 Ca at 2.32 Å
O ×1; neighbours 2 Ca at 2.40 Å, 2 Na at 2.40 Å
Volume 106.6 Å³ per formula unit, formation energy −128 kcal/mol


Na2CaP2O7
Space group P-1 (No. 2), 24 atoms in the conventional cell
Cell: a = 5.377 Å, b = 7.065 Å, c = 8.817 Å, α = 68.88 °, β = 89.32 °, γ = 89.09 °
Na ×2 at 0.2367 0.8680 0.5534
Na ×2 at 0.7293 0.2057 0.0156
Ca ×2 at 0.2347 0.2496 0.7174
P ×2 at 0.2465 0.1171 0.1730
P ×2 at 0.2903 0.4280 0.3097
O ×2 at 0.5469 0.9996 0.7146
O ×2 at 0.7168 0.8714 0.0006
O ×2 at 0.1577 0.6313 0.2476
O ×2 at 0.7274 0.6485 0.8432
O ×2 at 0.0128 0.9468 0.7626
O ×2 at 0.4346 0.5542 0.6641
O ×2 at 0.8353 0.7305 0.5467
Volume 156.2 Å³ per formula unit, formation energy -778 kcal/mol

---

Na4Ca2P8O35
Space group P1 (No. 1), 98 atoms in the conventional cell
Cell: a = 7.321 Å, b = 7.490 Å, c = 27.635 Å, α = 90.54 °, β = 90.00 °, γ = 90.00 °
Na: neighbours 5 O at 2.23–2.59 Å
Ca: neighbours 6 to 7 O at 2.23–2.81 Å
P: neighbours 4 O at 1.46–1.62 Å
O: neighbours 0 to 2 P at 1.46–1.62 Å, 0 to 2 Na at 2.23–2.59 Å, 0 to 1 Ca at 2.23–2.81 Å, 0 to 2 O at 1.20–1.28 Å
Volume 757.7 Å³ per formula unit, formation energy -2189 kcal/mol